# Relaxed crystal structures (calculated, machine-learned potential, ±0.7 kcal/mol per atom)

Na2Ga4Nb4Si5S7O48
Space group P1 (No. 1), 210 atoms in the conventional cell
Cell: a = 8.514 Å, b = 14.777 Å, c = 22.084 Å, α = 89.77 °, β = 89.81 °, γ = 89.72 °
Na: neighbours 6 to 7 O at 2.26–2.93 Å
Nb: neighbours 6 O at 1.80–2.23 Å
Ga: neighbours 5 to 6 O at 1.77–2.35 Å
Si: neighbours 4 O at 1.55–1.71 Å
S: neighbours 4 O at 1.42–1.52 Å
O: neighbours 0 to 1 Si at 1.55–1.71 Å, 0 to 1 Ga at 1.77–2.35 Å, 0 to 1 Na at 2.26–2.93 Å, 0 to 1 Nb at 1.80–2.23 Å, 0 to 1 S at 1.42–1.52 Å
Volume 926.1 Å³ per formula unit, formation energy -3594 kcal/mol

Na10Ga4Nb4Si9S3O48
Space group P1 (No. 1), 234 atoms in the conventional cell
Cell: a = 8.751 Å, b = 15.171 Å, c = 21.966 Å, α = 90.39 °, β = 90.06 °, γ = 90.09 °
Na: neighbours 5 to 8 O at 2.21–3.04 Å
Nb: neighbours 6 O at 1.84–2.23 Å
Ga: neighbours 5 to 6 O at 1.83–2.28 Å
Si: neighbours 4 O at 1.57–1.69 Å
S: neighbours 4 O at 1.43–1.50 Å
O: neighbours 0 to 1 S at 1.43–1.50 Å, 0 to 1 Ga at 1.83–2.28 Å, 0 to 1 Si at 1.57–1.69 Å, 0 to 3 Na at 2.21–3.04 Å, 0 to 1 Nb at 1.84–2.23 Å
Volume 972.0 Å³ per formula unit, formation energy -4569 kcal/mol